Relaxed crystal structure (computed, ±0.7 kcal/mol per atom)

Sr2CaI6
Space group C2/c (No. 15), 36 atoms in the conventional cell
Cell: a = 24.714 Å, b = 7.684 Å, c = 8.342 Å, β = 107.39 °
Sr ×8 at 0.8259 0.1986 0.8113
Ca ×4 at 0.5000 0.1678 0.7500
I ×8 at 0.9170 0.5149 0.9342
I ×8 at 0.9119 0.9792 0.6482
I ×8 at 0.7657 0.5022 0.5232
Volume 377.9 Å³ per formula unit, formation energy -389 kcal/mol

Reactions of solids, 0 K

2 SrI2 + CsI ⟶ CsSr2I5   -0.20 ± 0.06 eV
2 LiF + 3 FeF2 ⟶ Li2Fe3F8   0.38 ± 0.09 eV
3 PbO + 2 Nb2O5 ⟶ Pb3Nb4O13   -1.62 ± 0.3 eV
WO3 + Ga2O3 ⟶ Ga2WO6   0.28 ± 0.15 eV
In2Se3 + Al2Se3 ⟶ 2 AlInSe3   -0.11 ± 0.3 eV
7 BaS + 2 B2S3 ⟶ Ba7B4S13   -2.39 ± 0.5 eV
Ta2O5 + 4 MgO ⟶ Mg4Ta2O9   -0.97 ± 0.2 eV
2 P2O5 + NiO ⟶ NiP4O11   -2.09 ± 0.3 eV

3 SrI2 + 2 LaF3 -> 3 SrF2 + 2 LaI3   26 ± 3 kcal/mol
Cd3N2 + 2 LaCl3 -> 3 CdCl2 + 2 LaN   47 ± 10 kcal/mol
2 Lu2Te3 + 3 ZrBr4 -> 4 LuBr3 + 3 ZrTe2   -84 ± 17 kcal/mol

3 SrI2 + 2 LaCl3 ⟶ 3 SrCl2 + 2 LaI3   −4 ± 12 kJ/mol
3 BeTe + Lu2Se3 ⟶ 3 BeSe + Lu2Te3   −25 ± 30 kJ/mol